BaGd2Q4 in Pnma (No. 62): Q = O, S and Se (computed, from a machine-learned potential, ±0.03 eV per atom)

{"compound": "BaGd2O4", "a (Å)": "10.417", "b (Å)": "3.501", "c (Å)": "12.205", "volume per formula unit (Å³)": "111.3", "Q–Gd distance (Å)": "2.27", "formation energy (eV per formula unit)": "-25.02"}
{"compound": "BaGd2S4", "a (Å)": "12.181", "b (Å)": "4.058", "c (Å)": "14.567", "volume per formula unit (Å³)": "180.0", "Q–Gd distance (Å)": "2.72", "formation energy (eV per formula unit)": "-17.15"}
{"compound": "BaGd2Se4", "a (Å)": "12.703", "b (Å)": "4.201", "c (Å)": "15.165", "volume per formula unit (Å³)": "202.3", "Q–Gd distance (Å)": "2.84", "formation energy (eV per formula unit)": "-15.86"}


LGe2 in I4_1/amd (No. 141): L = La, Pr, Nd and Gd (±5 kJ/mol per atom)

compound  a (Å)  c (Å)   volume per formula unit (Å³)  L–Ge distance (Å)  formation energy (kJ/mol)
LaGe2     4.223  15.701  70.0                          3.25               -208
PrGe2     4.104  15.892  66.9                          3.17               -203
NdGe2     4.070  15.963  66.1                          3.15               -199
GdGe2     3.971  16.299  64.2                          3.09               -173


TH16O10 in C2/c (No. 15): T = Ca, Sr and Ba (±1.2 kcal/mol per atom)

| compound | a (Å) | b (Å) | c (Å) | β (°) | volume per formula unit (Å³) | T–O distance (Å) | energy of formation (kcal/mol) |
| --- | --- | --- | --- | --- | --- | --- | --- |
| CaH16O10 | 8.698 | 8.714 | 10.833 | 90.4 | 205.3 | 2.47 | −776 |
| SrH16O10 | 8.889 | 8.900 | 11.034 | 90.3 | 218.2 | 2.60 | −778 |
| BaH16O10 | 9.134 | 9.131 | 11.277 | 90.6 | 235.1 | 2.77 | −774 |


QH2 in Pnma (No. 62): Q = Mg, Ca, Sr and Ba (±5 kJ/mol per atom)

MgH2: a 5.226 Å; b 3.107 Å; c 5.940 Å; volume per formula unit 24.1 Å³; Q–H distance 1.96 Å; formation energy -48 kJ/mol. CaH2: a 5.875 Å; b 3.541 Å; c 6.731 Å; volume per formula unit 35.0 Å³; Q–H distance 2.23 Å; formation energy -184 kJ/mol. SrH2: a 6.304 Å; b 3.809 Å; c 7.242 Å; volume per formula unit 43.5 Å³; Q–H distance 2.40 Å; formation energy -185 kJ/mol. BaH2: a 6.748 Å; b 4.101 Å; c 7.785 Å; volume per formula unit 53.9 Å³; Q–H distance 2.58 Å; formation energy -177 kJ/mol.


QHg2In in Fm-3m (No. 225): Q = Ca, Sr and Ba (±0.05 eV per atom)

| compound | a (Å) | volume per formula unit (Å³) | Q–Hg distance (Å) | formation energy from the elements (eV per formula unit) |
| --- | --- | --- | --- | --- |
| CaHg2In | 7.220 | 94.1 | 3.13 | -1.79 |
| SrHg2In | 7.417 | 102.0 | 3.21 | -1.93 |
| BaHg2In | 7.646 | 111.7 | 3.31 | -2.02 |


EHgO2 in R-3m (No. 166): E = Ca, Sr and Ba (±0.03 eV/atom)

{"compound": "CaHgO2", "a (Å)": "3.571", "c (Å)": "18.605", "E–O distance (Å)": "2.36", "energy of formation (eV/atom)": "-1.976"}
{"compound": "SrHgO2", "a (Å)": "3.816", "c (Å)": "18.959", "E–O distance (Å)": "2.51", "energy of formation (eV/atom)": "-1.915"}
{"compound": "BaHgO2", "a (Å)": "4.096", "c (Å)": "19.323", "E–O distance (Å)": "2.68", "energy of formation (eV/atom)": "-1.842"}